Ternary oxides from K2O and oxides of group 4 (calculated, machine-learned potential, ±2 kcal/mol)

- Ti: reaction TiO2 + K2O → K2TiO3, reaction energy per formula unit formed -57 kcal/mol
- Zr: reaction ZrO2 + K2O → K2ZrO3, reaction energy per formula unit formed -31 kcal/mol
- Hf: reaction HfO2 + K2O → K2HfO3, reaction energy per formula unit formed -33 kcal/mol


Ternary oxides from CdO and oxides of the alkali metals (±3 kcal/mol)

element  reaction                 energy per formula unit of product (kcal/mol)
Na       Na2O + 2 CdO → Na2Cd2O3  2
K        K2O + 2 CdO → K2Cd2O3    -10
Rb       Rb2O + 2 CdO → Rb2Cd2O3  -13


Ternary sulfides from K2S and sulfides of group 12 (±0.2 eV)

element,reaction,energy per formula unit of product (eV),change in volume (%)
Zn,3 ZnS + K2S -> K2Zn3S4,-0.59,-7.3
Cd,3 CdS + K2S -> K2Cd3S4,-0.66,-7.3
Hg,3 HgS + K2S -> K2Hg3S4,-1.05,-3.1